Crystal structures (computed, machine-learned potential, ±0.03 eV/atom)

### Li2CrSi2O6
Space group P2_1 (No. 4), 66 atoms in the conventional cell
Cell: a = 6.880 Å, b = 9.799 Å, c = 10.245 Å, β = 90.52 °
Li ×2 at 0.0381 0.5426 0.7997
Li ×2 at 0.8353 0.3493 0.7028
Li ×2 at 0.2153 0.5307 0.0160
Li ×2 at 0.7262 0.5036 0.9736
Li ×2 at 0.7887 0.9953 0.4565
Li ×2 at 0.2759 0.9553 0.5452
Cr ×2 at 0.5069 0.0199 0.7554
Cr ×2 at 0.2549 0.7500 0.7584
Cr ×2 at 0.7439 0.7491 0.7522
Si ×2 at 0.5017 0.4435 0.7565
Si ×2 at 0.9834 0.0633 0.7300
Si ×2 at 0.4577 0.2403 0.9909
Si ×2 at 0.0003 0.2694 0.9628
Si ×2 at 0.5060 0.7251 0.4699
Si ×2 at 0.9698 0.7489 0.5067
O ×2 at 0.2017 0.0074 0.7420
O ×2 at 0.2926 0.5034 0.7279
O ×2 at 0.8047 0.9599 0.7641
O ×2 at 0.6909 0.5422 0.7611
O ×2 at 0.9427 0.2010 0.8197
O ×2 at 0.5209 0.3671 0.9003
O ×2 at 0.5008 0.7877 0.8596
O ×2 at 0.1254 0.6977 0.9261
O ×2 at 0.9833 0.4302 0.9489
O ×2 at 0.5304 0.0941 0.9430
O ×2 at 0.2222 0.2200 0.9915
O ×2 at 0.0567 0.6234 0.4185
O ×2 at 0.4364 0.8167 0.3423
O ×2 at 0.6042 0.2829 0.4065
O ×2 at 0.9997 0.2109 0.3404
O ×2 at 0.0510 0.8899 0.4550
O ×2 at 0.4807 0.5652 0.4396
O ×2 at 0.7354 0.7610 0.4887
Volume 115.1 Å³ per formula unit, formation energy −2.712 eV/atom

### Li2CrSiO4
Space group Pna2_1 (No. 33), 32 atoms in the conventional cell
Cell: a = 11.116 Å, b = 5.145 Å, c = 5.983 Å
Li ×4 at 0.0695 0.7859 0.8679
Li ×4 at 0.1550 0.1853 0.1209
Cr ×4 at 0.1657 0.1841 0.6289
Si ×4 at 0.0933 0.6967 0.3655
O ×4 at 0.0390 0.1682 0.8667
O ×4 at 0.0841 0.3820 0.3675
O ×4 at 0.1707 0.7875 0.5875
O ×4 at 0.1617 0.7927 0.1374
Volume 85.6 Å³ per formula unit, formation energy −2.517 eV/atom

### Li2CrSiO4
Space group Pc (No. 7), 16 atoms in the conventional cell
Cell: a = 4.875 Å, b = 5.598 Å, c = 7.721 Å, β = 127.46 °
Li ×2 at 0.5024 0.3109 0.0020
Li ×2 at 0.2526 0.8615 0.7455
Cr ×2 at 0.9816 0.6535 0.9742
Si ×2 at 0.7428 0.1750 0.7497
O ×2 at 0.0719 0.3047 0.9725
O ×2 at 0.8491 0.9009 0.7450
O ×2 at 0.4136 0.1755 0.7521
O ×2 at 0.6230 0.3257 0.5288
Volume 83.6 Å³ per formula unit, formation energy −2.511 eV/atom